# Relaxed crystal structures (computed, machine-learned potential, ±0.03 eV per atom)

Ag5GeO4
Space group P2_1/c (No. 14), 40 atoms in the conventional cell
Cell: a = 6.351 Å, b = 9.828 Å, c = 10.967 Å, β = 123.49 °
Ag ×4 at 0.4218 0.4116 0.5915; neighbours 4 O at 2.23–2.66 Å
Ag ×4 at 0.8988 0.3573 0.6151; neighbours 3 O at 2.20–2.39 Å
Ag ×4 at 0.1791 0.4058 0.1974; neighbours 2 O at 2.29–2.36 Å
Ag ×4 at 0.6992 0.3774 0.9270; neighbours 3 O at 2.31–2.49 Å, 1 Ag at 2.72 Å
Ag ×4 at 0.1538 0.3749 0.9405; neighbours 3 O at 2.29–2.43 Å, 1 Ag at 2.72 Å
Ge ×4 at 0.7484 0.3870 0.2592; neighbours 4 O at 1.75–1.77 Å
O ×4 at 0.2789 0.4367 0.7771; neighbours 1 Ge at 1.76 Å, 4 Ag at 2.20–2.66 Å
O ×4 at 0.5845 0.2913 0.0967; neighbours 1 Ge at 1.76 Å, 4 Ag at 2.23–2.49 Å
O ×4 at 0.0698 0.3450 0.3569; neighbours 1 Ge at 1.75 Å, 3 Ag at 2.29–2.39 Å
O ×4 at 0.6134 0.1394 0.8616; neighbours 1 Ge at 1.77 Å, 4 Ag at 2.34–2.42 Å
Volume 142.7 Å³ per formula unit, formation energy -6.88 eV per formula unit

Ag6Ge2O7
Space group P2_1 (No. 4), 60 atoms in the conventional cell
Cell: a = 5.353 Å, b = 9.976 Å, c = 16.105 Å, β = 91.16 °
Ag ×2 at 0.8261 0.5002 0.4217; neighbours 3 O at 2.14–2.75 Å
Ag ×2 at 0.7346 0.4869 0.9300; neighbours 3 O at 2.15–2.54 Å
Ag ×2 at 0.7027 0.6669 0.0752; neighbours 3 O at 2.21–2.40 Å
Ag ×2 at 0.3242 0.4846 0.3274; neighbours 3 O at 2.12–2.64 Å
Ag ×2 at 0.2808 0.5029 0.8246; neighbours 4 O at 2.30–2.57 Å
Ag ×2 at 0.2696 0.7255 0.9483; neighbours 4 O at 2.20–2.53 Å
Ag ×2 at 0.7297 0.2567 0.5274; neighbours 3 O at 2.21–2.48 Å
Ag ×2 at 0.2873 0.1880 0.4208; neighbours 4 O at 2.28–2.55 Å
Ag ×2 at 0.2491 0.9751 0.3023; neighbours 4 O at 2.25–2.46 Å
Ag ×2 at 0.2516 0.9531 0.7926; neighbours 4 O at 2.16–2.76 Å
Ag ×2 at 0.2543 0.7102 0.1584; neighbours 3 O at 2.14–2.41 Å
Ag ×2 at 0.2724 0.7047 0.6856; neighbours 3 O at 2.13–2.47 Å
Ge ×2 at 0.7508 0.9400 0.9642; neighbours 4 O at 1.73–1.78 Å
Ge ×2 at 0.2482 0.2419 0.1957; neighbours 4 O at 1.73–1.77 Å
Ge ×2 at 0.2845 0.2358 0.7004; neighbours 4 O at 1.73–1.79 Å
Ge ×2 at 0.2549 0.4555 0.5600; neighbours 4 O at 1.74–1.79 Å
O ×2 at 0.4232 0.7478 0.8099; neighbours 1 Ge at 1.76 Å, 4 Ag at 2.18–2.57 Å
O ×2 at 0.8602 0.5777 0.8174; neighbours 1 Ge at 1.75 Å, 3 Ag at 2.15–2.37 Å
O ×2 at 0.8598 0.8063 0.7118; neighbours 1 Ge at 1.73 Å, 3 Ag at 2.12–2.55 Å
O ×2 at 0.1150 0.3371 0.1133; neighbours 2 Ge at 1.77 Å, 2 Ag at 2.53–2.76 Å
O ×2 at 0.5753 0.4476 0.0508; neighbours 1 Ge at 1.76 Å, 4 Ag at 2.18–2.67 Å
O ×2 at 0.1243 0.5998 0.0485; neighbours 1 Ge at 1.74 Å, 3 Ag at 2.19–2.40 Å
O ×2 at 0.1597 0.3741 0.9401; neighbours 1 Ge at 1.73 Å, 3 Ag at 2.21–2.54 Å
O ×2 at 0.5535 0.6427 0.3749; neighbours 1 Ge at 1.77 Å, 3 Ag at 2.13–2.48 Å
O ×2 at 0.5139 0.8239 0.2331; neighbours 1 Ge at 1.74 Å, 3 Ag at 2.14–2.36 Å
O ×2 at 0.9272 0.6362 0.2480; neighbours 1 Ge at 1.73 Å, 2 Ag at 2.16–2.41 Å
O ×2 at 0.8819 0.8603 0.3584; neighbours 2 Ge at 1.79 Å, 1 Ag at 2.46 Å
O ×2 at 0.1435 0.6194 0.5711; neighbours 1 Ge at 1.75 Å, 3 Ag at 2.13–2.41 Å
O ×2 at 0.4193 0.9577 0.4319; neighbours 1 Ge at 1.75 Å, 4 Ag at 2.26–2.75 Å
O ×2 at 0.1438 0.3890 0.4667; neighbours 1 Ge at 1.74 Å, 3 Ag at 2.14–2.64 Å
Volume 215.0 Å³ per formula unit, formation energy -13.11 eV per formula unit

Ag4GeO4
Space group P-1 (No. 2), 36 atoms in the conventional cell
Cell: a = 6.400 Å, b = 8.450 Å, c = 10.023 Å, α = 106.83 °, β = 92.49 °, γ = 95.45 °
Ag ×2 at 0.0192 0.0150 0.2443; neighbours 4 O at 2.28–2.42 Å
Ag ×2 at 0.5262 0.0352 0.2561; neighbours 3 O at 2.19–2.51 Å
Ag ×2 at 0.4403 0.6461 0.1634; neighbours 4 O at 2.21–2.75 Å
Ag ×2 at 0.3228 0.1805 0.5343; neighbours 3 O at 2.23–2.32 Å
Ag ×2 at 0.9464 0.5806 0.1432; neighbours 4 O at 2.19–2.71 Å
Ag ×2 at 0.0924 0.3661 0.3697; neighbours 3 O at 2.15–2.59 Å
Ag ×2 at 0.7750 0.1780 0.0684; neighbours 3 O at 2.23–2.39 Å
Ag ×2 at 0.4121 0.6012 0.6668; neighbours 3 O at 2.14–2.58 Å
Ge ×2 at 0.8024 0.2300 0.5587; neighbours 4 O at 1.75–1.77 Å
Ge ×2 at 0.7203 0.7506 0.9391; neighbours 4 O at 1.74–1.77 Å
O ×2 at 0.9499 0.6524 0.4226; neighbours 1 Ge at 1.76 Å, 4 Ag at 2.16–2.69 Å
O ×2 at 0.2294 0.2192 0.8826; neighbours 1 Ge at 1.74 Å, 3 Ag at 2.19–2.43 Å
O ×2 at 0.7137 0.9388 0.8978; neighbours 1 Ge at 1.76 Å, 3 Ag at 2.20–2.35 Å
O ×2 at 0.7558 0.1742 0.7103; neighbours 1 Ge at 1.75 Å, 4 Ag at 2.21–2.71 Å
O ×2 at 0.9217 0.6462 0.8474; neighbours 1 Ge at 1.77 Å, 3 Ag at 2.15–2.30 Å
O ×2 at 0.5233 0.3757 0.1141; neighbours 1 Ge at 1.77 Å, 4 Ag at 2.17–2.75 Å
O ×2 at 0.2159 0.9486 0.5878; neighbours 1 Ge at 1.77 Å, 3 Ag at 2.19–2.28 Å
O ×2 at 0.3897 0.6413 0.4657; neighbours 1 Ge at 1.77 Å, 3 Ag at 2.14–2.58 Å
Volume 128.8 Å³ per formula unit, formation energy -6.77 eV per formula unit

AgGeO3
Space group P2/m (No. 10), 10 atoms in the conventional cell
Cell: a = 5.167 Å, b = 2.939 Å, c = 6.990 Å, β = 90.37 °
Ag ×2 at 0.0185 0.5000 0.7507; neighbours 6 O at 2.11–2.54 Å
Ge ×1 at 0.5000 0.0000 0.0000; neighbours 6 O at 1.79–1.95 Å
Ge ×1 at 0.5000 0.0000 0.5000; neighbours 6 O at 1.80–1.95 Å
O ×2 at 0.2529 0.5000 0.0232; neighbours 2 Ge at 1.95 Å, 2 Ag at 2.12–2.25 Å
O ×2 at 0.2547 0.5000 0.4744; neighbours 2 Ge at 1.95 Å, 2 Ag at 2.11–2.29 Å
O ×2 at 0.4184 0.0000 0.7501; neighbours 2 Ge at 1.79 Å, 2 Ag at 2.54 Å
Volume 53.1 Å³ per formula unit, formation energy -5.40 eV per formula unit

AgGeO3
Space group Pmma (No. 51), 10 atoms in the conventional cell
Cell: a = 7.922 Å, b = 3.067 Å, c = 5.339 Å
Ag ×2 at 0.0000 0.0000 0.5000; neighbours 4 O at 2.09 Å
Ge ×2 at 0.7500 0.5000 0.9356; neighbours 4 O at 1.75–1.79 Å
O ×4 at 0.5703 0.5000 0.7461; neighbours 1 Ge at 1.75 Å, 2 Ag at 2.09 Å
O ×2 at 0.2500 0.0000 0.8923; neighbours 2 Ge at 1.79 Å
Volume 64.9 Å³ per formula unit, formation energy -5.51 eV per formula unit

Ag2Ge2O5
Space group P2_1/c (No. 14), 108 atoms in the conventional cell
Cell: a = 10.998 Å, b = 10.074 Å, c = 12.225 Å, β = 94.56 °
Ag ×4 at 0.8217 0.3447 0.9840; neighbours 2 O at 2.13–2.23 Å
Ag ×4 at 0.1196 0.1379 0.5957; neighbours 4 O at 2.25–2.52 Å
Ag ×4 at 0.8504 0.1708 0.1866; neighbours 4 O at 2.32–2.47 Å
Ag ×4 at 0.6154 0.2865 0.1502; neighbours 2 O at 2.07 Å
Ag ×4 at 0.6020 0.3337 0.4176; neighbours 5 O at 2.28–2.67 Å
Ag ×4 at 0.3618 0.2039 0.1716; neighbours 4 O at 2.31–2.53 Å
Ge ×4 at 0.6078 0.9230 0.5362; neighbours 6 O at 1.83–1.93 Å
Ge ×4 at 0.5875 0.4661 0.7971; neighbours 4 O at 1.74–1.76 Å
Ge ×4 at 0.8726 0.5094 0.4529; neighbours 6 O at 1.84–1.99 Å, 1 Ge at 2.85 Å
Ge ×4 at 0.0364 0.3339 0.3549; neighbours 6 O at 1.83–1.97 Å, 1 Ge at 2.85 Å
Ge ×4 at 0.3004 0.3845 0.3992; neighbours 4 O at 1.73–1.80 Å
Ge ×4 at 0.8750 0.5345 0.1996; neighbours 4 O at 1.74–1.77 Å
O ×4 at 0.2283 0.0212 0.4185; neighbours 2 Ge at 1.77–1.93 Å, 1 Ag at 2.23 Å
O ×4 at 0.5618 0.3994 0.0128; neighbours 2 Ge at 1.87–1.93 Å, 2 Ag at 2.07–2.67 Å
O ×4 at 0.5742 0.5516 0.6711; neighbours 2 Ge at 1.76–1.80 Å, 1 Ag at 2.44 Å
O ×4 at 0.2737 0.5209 0.4846; neighbours 2 Ge at 1.76–1.86 Å, 1 Ag at 2.28 Å
O ×4 at 0.5645 0.9275 0.6817; neighbours 2 Ge at 1.75–1.88 Å, 1 Ag at 2.32 Å
O ×4 at 0.1996 0.0606 0.1823; neighbours 2 Ge at 1.74–1.85 Å, 1 Ag at 2.31 Å
O ×4 at 0.3804 0.2419 0.9686; neighbours 2 Ge at 1.73–1.83 Å, 2 Ag at 2.53–2.67 Å
O ×4 at 0.6570 0.5788 0.8916; neighbours 2 Ge at 1.75–1.89 Å, 2 Ag at 2.33–2.52 Å
O ×4 at 0.6756 0.1766 0.2883; neighbours 1 Ge at 1.74 Å, 3 Ag at 2.08–2.42 Å
O ×4 at 0.0185 0.1557 0.3278; neighbours 2 Ge at 1.74–1.83 Å, 1 Ag at 2.43 Å
O ×4 at 0.0411 0.6154 0.7877; neighbours 2 Ge at 1.77–1.95 Å, 2 Ag at 2.37–2.47 Å
O ×4 at 0.8681 0.8196 0.0105; neighbours 2 Ge at 1.86–1.89 Å, 1 Ag at 2.25 Å
O ×4 at 0.0333 0.9801 0.9033; neighbours 3 Ge at 1.92–1.99 Å, 1 Ag at 2.32 Å
O ×4 at 0.8875 0.1663 0.9155; neighbours 2 Ge at 1.84 Å, 1 Ag at 2.13 Å
O ×4 at 0.8134 0.6462 0.7065; neighbours 2 Ge at 1.75–1.88 Å, 1 Ag at 2.47 Å
Volume 112.5 Å³ per formula unit, formation energy -12.41 eV per formula unit

Ag2GeO3
Space group P2_12_12_1 (No. 19), 24 atoms in the conventional cell
Cell: a = 4.621 Å, b = 7.035 Å, c = 10.443 Å
Ag ×4 at 0.5790 0.6277 0.6218; neighbours 4 O at 2.13–2.64 Å
Ag ×4 at 0.9823 0.3955 0.7749; neighbours 4 O at 2.28–2.64 Å
Ge ×4 at 0.5200 0.1327 0.5646; neighbours 4 O at 1.72–1.78 Å
O ×4 at 0.7001 0.1434 0.7106; neighbours 1 Ge at 1.74 Å, 3 Ag at 2.18–2.30 Å
O ×4 at 0.2692 0.3247 0.5615; neighbours 2 Ge at 1.78 Å, 2 Ag at 2.64 Å
O ×4 at 0.6495 0.4183 0.9596; neighbours 1 Ge at 1.72 Å, 3 Ag at 2.13–2.47 Å
Volume 84.9 Å³ per formula unit, formation energy -6.37 eV per formula unit

Ag2GeO4
Space group C2/c (No. 15), 28 atoms in the conventional cell
Cell: a = 5.916 Å, b = 11.788 Å, c = 5.857 Å, β = 120.09 °
Ag ×8 at 0.8484 0.6222 0.9418; neighbours 5 O at 2.08–2.62 Å
Ge ×4 at 0.5000 0.3764 0.7500; neighbours 4 O at 1.76 Å
O ×8 at 0.7722 0.4530 0.9871; neighbours 1 Ge at 1.76 Å, 3 Ag at 2.09–2.62 Å
O ×8 at 0.0842 0.7961 0.5502; neighbours 1 Ge at 1.76 Å, 2 Ag at 2.08–2.18 Å
Volume 88.4 Å³ per formula unit, formation energy -5.49 eV per formula unit